Relaxed crystal structure (calculated, ±0.03 eV/atom)

### TeO2
Space group Pbca (No. 61), 24 atoms in the conventional cell
Cell: a = 5.449 Å, b = 5.575 Å, c = 12.051 Å
Te ×8 at 0.5246 0.1197 0.3822; neighbours 4 O at 1.89–2.13 Å
O ×8 at 0.7187 0.4162 0.3322; neighbours 2 Te at 1.90–2.05 Å
O ×8 at 0.3653 0.6710 0.9708; neighbours 2 Te at 1.89–2.13 Å
Volume 45.8 Å³ per formula unit, formation energy -1.121 eV/atom

* * *

Relaxed crystal structure (±0.03 eV per atom)

Tl2TeO3
Space group Pban (No. 50), 48 atoms in the conventional cell, origin choice 2
Cell: a = 10.927 Å, b = 16.525 Å, c = 5.178 Å
Tl ×8 at 0.3789 0.1674 0.7474; neighbours 4 O at 2.48–2.86 Å
Tl ×8 at 0.3646 0.0047 0.2602; neighbours 5 O at 2.51–3.07 Å
Te ×8 at 0.3857 0.8358 0.7396; neighbours 3 O at 1.87 Å
O ×8 at 0.4480 0.1900 0.2206; neighbours 1 Te at 1.88 Å, 3 Tl at 2.48–2.86 Å
O ×8 at 0.6025 0.0540 0.1820; neighbours 1 Te at 1.87 Å, 4 Tl at 2.51–3.07 Å
O ×8 at 0.6110 0.1552 0.6222; neighbours 1 Te at 1.88 Å, 2 Tl at 2.62–2.73 Å
Volume 116.9 Å³ per formula unit, formation energy -5.77 eV per formula unit